# Relaxed crystal structures (computed, machine-learned potential, ±0.05 eV/atom)

### Na2NiCrF7
Space group Imma (No. 74), 44 atoms in the conventional cell
Cell: a = 7.134 Å, b = 10.183 Å, c = 7.376 Å
Na ×4 at 0.5000 0.5000 0.5000
Na ×4 at 0.2500 0.2500 0.2500
Cr ×4 at 0.5000 0.5000 0.0000
Ni ×4 at 0.2500 0.2500 0.7500
F ×8 at 0.0000 0.4101 0.2712
F ×4 at 0.5000 0.2500 0.6439
F ×16 at 0.1980 0.6155 0.4372
Volume 134.0 Å³ per formula unit, formation energy -2.846 eV/atom

---

### CrCo
Space group Pm-3m (No. 221), 2 atoms in the conventional cell
Cell: a = 2.860 Å
Cr ×1 at 0.0000 0.0000 0.0000
Co ×1 at 0.5000 0.5000 0.5000
Volume 23.4 Å³ per formula unit, formation energy 0.191 eV/atom
Same arrangement of atoms: LiAu, TmAg, ScPd, YAg

---

### BaCuLaBO5
Space group P4bm (No. 100), 18 atoms in the conventional cell
Cell: a = 5.552 Å, c = 7.464 Å
Ba ×2 at 0.5000 0.5000 0.4912
La ×2 at 0.5000 0.5000 0.9863
Cu ×2 at 0.0000 0.5000 0.7551
B ×2 at 0.0000 0.5000 0.2600
O ×4 at 0.8455 0.3455 0.1721
O ×4 at 0.2520 0.7520 0.7764
O ×2 at 0.5000 0.0000 0.4455
Volume 115.0 Å³ per formula unit, formation energy -2.815 eV/atom
Same arrangement of atoms: BaCuTbBO5, BaCuNdBO5, BaCuGdBO5, BaCuSmBO5